Crystal structure (computed, from a machine-learned potential, ±0.15 kcal/mol per atom)

C
Space group R-3m (No. 166), 42 atoms in the conventional cell
Cell: a = 2.510 Å, c = 43.274 Å
C ×6 at 0.6667 0.3333 0.7438; neighbours 4 C at 1.54–1.56 Å
C ×6 at 0.3333 0.6667 0.9703; neighbours 4 C at 1.54 Å
C ×6 at 0.3333 0.6667 0.8393; neighbours 4 C at 1.54 Å
C ×6 at 0.6667 0.3333 0.8868; neighbours 4 C at 1.54–1.56 Å
C ×6 at 0.3333 0.6667 0.8748; neighbours 4 C at 1.54 Å
C ×6 at 0.0000 0.0000 0.7319; neighbours 4 C at 1.54 Å
C ×6 at 0.3333 0.6667 0.6845; neighbours 4 C at 1.54 Å
Volume 5.6 Å³ per formula unit, formation energy 0 kcal/mol